Polymorphs of Na3MgZrP3O12 (computed, ±3 kcal/mol)

a) Cc, 250.5 Å³ per formula unit, relative energy 2.1 kcal/mol; a = 15.424 Å, b = 8.887 Å, c = 21.928 Å, β = 90.5 °
   Na: 6 to 8 O at 2.28–3.03 Å
   Mg: 6 O at 1.95–2.17 Å
   Zr: 6 O at 1.99–2.15 Å
   P: 4 O at 1.49–1.57 Å
   O: 1 P at 1.49–1.57 Å, 0 to 1 Mg at 1.95–2.17 Å, 0 to 3 Na at 2.28–3.03 Å, 0 to 1 Zr at 1.99–2.15 Å

b) P1, 250.5 Å³ per formula unit, relative energy 0.0 kcal/mol; a = 8.898 Å, b = 8.903 Å, c = 21.843 Å, α = 90.2 °, β = 90.0 °, γ = 119.7 °
   Na: 5 to 8 O at 2.19–3.05 Å
   Mg: 6 O at 1.99–2.20 Å
   Zr: 6 O at 1.99–2.14 Å
   P: 4 O at 1.49–1.57 Å
   O: 1 P at 1.49–1.57 Å, 0 to 1 Zr at 1.99–2.14 Å, 0 to 3 Na at 2.19–3.05 Å, 0 to 1 Mg at 1.99–2.20 Å

c) Cc, 250.6 Å³ per formula unit, relative energy 0.7 kcal/mol; a = 15.405 Å, b = 8.873 Å, c = 8.900 Å, β = 124.5 °
   Na: 6 to 8 O at 2.28–2.94 Å
   Mg: 6 O at 1.98–2.17 Å
   Zr: 6 O at 2.00–2.13 Å
   P: 4 O at 1.50–1.57 Å
   O: 1 P at 1.50–1.57 Å, 0 to 1 Mg at 1.98–2.17 Å, 1 to 3 Na at 2.28–2.94 Å, 0 to 1 Zr at 2.00–2.13 Å

Polymorphs of Na3Mn2C2P2O14 (±4 kcal/mol)

A) P-1, 289.3 Å³ per formula unit, relative energy 0.0 kcal/mol
   Na: 5 to 7 O at 2.22–2.86 Å
   Mn: 6 O at 1.83–2.21 Å, 1 C at 2.35 Å
   P: 4 O at 1.50–1.56 Å
   C: 3 O at 1.22–1.32 Å, 1 Mn at 2.35 Å
   O: 0 to 1 C at 1.22–1.32 Å, 0 to 2 Na at 2.22–2.86 Å, 0 to 1 Mn at 1.83–2.21 Å, 0 to 1 P at 1.50–1.56 Å

B) P1, 289.7 Å³ per formula unit, relative energy 5.3 kcal/mol
   Na: 6 to 7 O at 2.15–2.98 Å
   Mn: 6 O at 1.87–2.16 Å, 0 to 1 C at 2.34 Å
   P: 4 O at 1.52–1.55 Å
   C: 3 O at 1.22–1.34 Å, 0 to 1 Mn at 2.34 Å
   O: 0 to 1 C at 1.22–1.34 Å, 0 to 2 Na at 2.15–2.98 Å, 0 to 1 Mn at 1.87–2.16 Å, 0 to 1 P at 1.52–1.55 Å

C) Pc, 291.0 Å³ per formula unit, relative energy 5.2 kcal/mol
   Na: 6 to 7 O at 2.14–3.03 Å
   Mn: 6 O at 1.89–2.15 Å, 0 to 1 C at 2.35 Å
   P: 4 O at 1.52–1.55 Å
   C: 3 O at 1.22–1.34 Å, 0 to 1 Mn at 2.35 Å
   O: 0 to 1 C at 1.22–1.34 Å, 0 to 2 Na at 2.14–3.03 Å, 0 to 1 Mn at 1.89–2.15 Å, 0 to 1 P at 1.52–1.55 Å

D) P-1, 290.7 Å³ per formula unit, relative energy 0.6 kcal/mol
   Na: 7 O at 2.22–3.02 Å
   Mn: 6 O at 1.88–2.17 Å, 1 C at 2.37 Å
   P: 4 O at 1.50–1.57 Å
   C: 3 O at 1.21–1.33 Å, 1 Mn at 2.37 Å
   O: 0 to 1 C at 1.21–1.33 Å, 1 to 2 Na at 2.22–3.02 Å, 0 to 1 Mn at 1.88–2.17 Å, 0 to 1 P at 1.50–1.57 Å

Polymorphs of Na3N (±7 meV/atom)

1) Pm-3m, 105.0 Å³ per formula unit, relative energy 0 meV/atom; a = 4.717 Å
   Na (0.000, 0.500, 0.500): 2 N at 2.36 Å
   N (0.500, 0.500, 0.500): 6 Na at 2.36 Å
2) Fm-3m, 57.7 Å³ per formula unit, relative energy 208 meV/atom; a = 6.135 Å
   Na (0.500, 0.000, 0.500): 6 N at 3.07 Å
   Na (0.250, 0.750, 0.750): 4 N at 2.66 Å
   N (0.000, 0.000, 0.500): 14 Na at 2.66–3.07 Å
3) P6/mmm, 79.8 Å³ per formula unit, relative energy 23 meV/atom; a = 4.418 Å, c = 4.721 Å
   Na (0.333, 0.667, 0.000): 3 N at 2.55 Å
   Na (0.000, 0.000, 0.500): 2 N at 2.36 Å
   N (0.000, 0.000, 0.000): 8 Na at 2.36–2.55 Å

Polymorphs of Na3NbAs2O9 (±10 kJ/mol)

A) P2_1/c, 257.3 Å³ per formula unit, energy above the lowest 645.3 kJ/mol; a = 10.443 Å, b = 9.452 Å, c = 12.596 Å, β = 124.1 °
   Na: 5 to 6 O at 2.25–3.04 Å
   Nb: 6 O at 1.74–2.23 Å
   As: 3 O at 1.73–1.82 Å
   O: 0 to 1 O at 1.34–1.44 Å, 1 to 3 Na at 2.25–3.04 Å, 0 to 1 Nb at 1.74–2.23 Å, 0 to 2 As at 1.73–1.82 Å
B) P2_1/c, 201.8 Å³ per formula unit, energy above the lowest 0.0 kJ/mol; a = 9.605 Å, b = 8.429 Å, c = 10.529 Å, β = 108.8 °
   Na: 6 O at 2.25–2.96 Å
   Nb: 6 O at 1.74–2.27 Å
   As: 4 O at 1.64–1.74 Å
   O: 0 to 1 As at 1.64–1.74 Å, 0 to 1 Nb at 1.74–2.27 Å, 0 to 3 Na at 2.25–2.96 Å

Polymorphs of Na3NdAs2O8 (±2 kcal/mol)

A) Pca2_1, 186.9 Å³ per formula unit, relative energy 0.0 kcal/mol; a = 14.033 Å, b = 5.512 Å, c = 19.332 Å
   Na: 6 O at 2.25–2.99 Å
   Nd: 8 O at 2.34–3.22 Å
   As: 4 O at 1.67–1.69 Å
   O: 1 As at 1.67–1.69 Å, 1 to 4 Na at 2.25–2.99 Å, 0 to 2 Nd at 2.34–3.22 Å
B) P-3m1, 204.6 Å³ per formula unit, relative energy 33.7 kcal/mol; a = 5.825 Å, c = 6.962 Å
   Na: 6 to 10 O at 2.11–2.97 Å
   Nd: 6 O at 2.28 Å
   As: 4 O at 1.63–1.70 Å
   O: 1 As at 1.63–1.70 Å, 1 to 4 Na at 2.11–2.97 Å, 0 to 1 Nd at 2.28 Å

Polymorphs of Na3Ni2C2P2O14 (±7 meV/atom)

A) Pc, 277.9 Å³ per formula unit, energy above the lowest 11 meV/atom; a = 10.079 Å, b = 6.261 Å, c = 9.999 Å, β = 118.3 °
   Na: 6 to 7 O at 2.18–2.80 Å
   Ni: 6 O at 1.89–1.97 Å
   P: 4 O at 1.52–1.56 Å
   C: 3 O at 1.21–1.32 Å
   O: 0 to 1 C at 1.21–1.32 Å, 0 to 1 Ni at 1.89–1.97 Å, 1 to 2 Na at 2.18–2.80 Å, 0 to 1 P at 1.52–1.56 Å

B) P-1, 276.5 Å³ per formula unit, energy above the lowest 9 meV/atom; a = 6.262 Å, b = 8.859 Å, c = 9.970 Å, α = 90.8 °, β = 90.1 °, γ = 90.0 °
   Na: 7 O at 2.24–2.85 Å
   Ni: 6 O at 1.88–1.96 Å
   P: 4 O at 1.52–1.56 Å
   C: 3 O at 1.21–1.32 Å
   O: 0 to 1 C at 1.21–1.32 Å, 1 to 2 Na at 2.24–2.85 Å, 0 to 1 Ni at 1.88–1.96 Å, 0 to 1 P at 1.52–1.56 Å

C) P-1, 275.6 Å³ per formula unit, energy above the lowest 0 meV/atom; a = 7.969 Å, b = 8.025 Å, c = 10.053 Å, α = 107.2 °, β = 107.3 °, γ = 102.9 °
   Na: 7 O at 2.24–2.83 Å
   Ni: 6 O at 1.87–2.05 Å
   P: 4 O at 1.50–1.58 Å
   C: 3 O at 1.21–1.32 Å
   O: 0 to 1 C at 1.21–1.32 Å, 1 to 2 Na at 2.24–2.83 Å, 0 to 1 P at 1.50–1.58 Å, 0 to 1 Ni at 1.87–2.05 Å

D) Pc, 276.9 Å³ per formula unit, energy above the lowest 11 meV/atom; a = 5.000 Å, b = 6.269 Å, c = 17.675 Å, β = 91.7 °
   Na: 7 O at 2.20–2.95 Å
   Ni: 6 O at 1.89–1.97 Å
   P: 4 O at 1.51–1.56 Å
   C: 3 O at 1.21–1.32 Å
   O: 0 to 1 C at 1.21–1.32 Å, 0 to 2 Na at 2.20–2.95 Å, 0 to 1 Ni at 1.89–1.97 Å, 0 to 1 P at 1.51–1.56 Å

E) P2_1, 277.1 Å³ per formula unit, energy above the lowest 11 meV/atom; a = 10.002 Å, b = 6.270 Å, c = 10.031 Å, β = 118.3 °
   Na: 7 O at 2.20–2.94 Å
   Ni: 6 O at 1.88–1.96 Å
   P: 4 O at 1.52–1.56 Å
   C: 3 O at 1.21–1.32 Å
   O: 0 to 1 C at 1.21–1.32 Å, 0 to 1 Ni at 1.88–1.96 Å, 1 to 2 Na at 2.20–2.94 Å, 0 to 1 P at 1.52–1.56 Å

F) P1, 276.4 Å³ per formula unit, energy above the lowest 13 meV/atom; a = 6.171 Å, b = 8.943 Å, c = 10.021 Å, α = 88.6 °, β = 89.6 °, γ = 89.9 °
   Na: 7 O at 2.20–3.00 Å
   Ni: 6 O at 1.86–2.14 Å
   P: 4 O at 1.49–1.57 Å
   C: 3 O at 1.22–1.32 Å
   O: 0 to 1 C at 1.22–1.32 Å, 0 to 3 Na at 2.20–3.00 Å, 0 to 1 Ni at 1.86–2.14 Å, 0 to 1 P at 1.49–1.57 Å